# Crystal structures of K2UF6 (computed, from a machine-learned potential, ±7 meV/atom)

A) P-62m, 136.1 Å³ per formula unit, relative energy 0 meV/atom; a = 6.498 Å, c = 3.721 Å
   K (0.333, 0.667, 0.500): 9 F at 2.58–2.83 Å
   U (0.000, 0.000, 0.000): 9 F at 2.24–2.38 Å
   F (0.000, 0.227, 0.500): 2 U at 2.38 Å, 2 K at 2.58 Å
   F (0.345, 0.345, 0.000): 1 U at 2.24 Å, 4 K at 2.83 Å

B) C2/c, 151.3 Å³ per formula unit, relative energy 13 meV/atom; a = 7.176 Å, b = 12.446 Å, c = 7.110 Å, β = 107.6 °
   K (0.000, 0.910, 0.750): 8 F at 2.65–2.79 Å
   K (0.500, 0.739, 0.750): 8 F at 2.62–2.72 Å
   U (0.000, 0.581, 0.750): 8 F at 2.20–2.43 Å
   F (0.321, 0.572, 0.867): 1 U at 2.20 Å, 3 K at 2.65–2.70 Å
   F (0.891, 0.724, 0.869): 1 U at 2.21 Å, 3 K at 2.62–2.68 Å
   F (0.906, 0.572, 0.393): 2 U at 2.35–2.43 Å, 2 K at 2.72–2.79 Å

C) Immm, 151.7 Å³ per formula unit, relative energy 7 meV/atom; a = 4.081 Å, b = 6.044 Å, c = 12.299 Å
   K (0.000, 0.000, 0.669): 8 F at 2.66–2.74 Å
   U (0.000, 0.000, 0.000): 8 F at 2.21–2.38 Å
   F (0.000, 0.776, 0.859): 1 U at 2.21 Å, 3 K at 2.66–2.70 Å
   F (0.000, 0.703, 0.500): 2 U at 2.38 Å, 2 K at 2.74 Å

* * *

# Crystal structures of K2US2O12 (±11 kJ/mol)

A) Pnma, 287.8 Å³ per formula unit, relative energy 0.0 kJ/mol
   K: 9 O at 2.65–3.44 Å
   U: 7 O at 1.78–2.76 Å
   S: 4 O at 1.45–1.50 Å
   O: 0 to 1 U at 1.78–2.76 Å, 0 to 2 K at 2.65–3.44 Å, 0 to 1 S at 1.45–1.50 Å

B) Aea2, 268.4 Å³ per formula unit, relative energy 29.6 kJ/mol
   K: 9 O at 2.65–3.41 Å
   U: 7 O at 1.78–2.64 Å
   S: 4 O at 1.45–1.51 Å
   O: 0 to 1 S at 1.45–1.51 Å, 0 to 1 U at 1.78–2.64 Å, 0 to 3 K at 2.65–3.41 Å

* * *

# Crystal structures of K2V3P4O17 (±4 kcal/mol)

1) Pc, 371.2 Å³ per formula unit, relative energy 5.4 kcal/mol
   K: 8 to 10 O at 2.74–3.52 Å
   V: 5 O at 1.59–2.03 Å
   P: 4 O at 1.49–1.60 Å
   O: 0 to 1 V at 1.59–2.03 Å, 0 to 2 K at 2.74–3.52 Å, 0 to 2 P at 1.49–1.60 Å

2) Pna2_1, 353.3 Å³ per formula unit, relative energy 0.0 kcal/mol
   K: 10 to 12 O at 2.68–3.54 Å
   V: 5 to 6 O at 1.59–2.36 Å
   P: 4 O at 1.50–1.61 Å
   O: 0 to 2 P at 1.50–1.61 Å, 0 to 2 V at 1.59–2.36 Å, 0 to 2 K at 2.68–3.54 Å